Crystal structures of NaVCPO7 (computed, ±7 meV/atom)

A) P2_1/m, 142.1 Å³ per formula unit, relative energy 0 meV/atom
   Na: 5 O at 2.31–2.91 Å
   V: 6 O at 1.80–1.99 Å, 1 C at 2.40 Å
   P: 4 O at 1.52–1.55 Å
   C: 3 O at 1.22–1.33 Å, 1 V at 2.40 Å
   O: 0 to 1 C at 1.22–1.33 Å, 0 to 2 Na at 2.31–2.91 Å, 0 to 1 V at 1.80–1.99 Å, 0 to 1 P at 1.52–1.55 Å
B) P2_1, 139.3 Å³ per formula unit, relative energy 1 meV/atom
   Na: 6 O at 2.28–2.73 Å
   V: 6 O at 1.77–2.02 Å, 1 C at 2.35 Å
   P: 4 O at 1.51–1.57 Å
   C: 3 O at 1.21–1.34 Å, 1 V at 2.35 Å
   O: 0 to 1 C at 1.21–1.34 Å, 0 to 1 Na at 2.28–2.73 Å, 0 to 1 V at 1.77–2.02 Å, 0 to 1 P at 1.51–1.57 Å